Crystal structures (computed, machine-learned potential, ±0.05 eV/atom)

### ZnCu2Mo2O8
Space group P2_1/c (No. 14), 52 atoms in the conventional cell
Cell: a = 6.661 Å, b = 8.237 Å, c = 12.321 Å, β = 93.78 °
Zn ×4 at 0.1096 0.8353 0.0543; neighbours 6 O at 2.02–2.31 Å
Cu ×4 at 0.7345 0.8148 0.8773; neighbours 5 O at 1.94–2.41 Å
Cu ×4 at 0.3636 0.9635 0.6040; neighbours 3 O at 1.92–2.30 Å
Mo ×4 at 0.1140 0.5465 0.8458; neighbours 4 O at 1.76–1.82 Å
Mo ×4 at 0.6324 0.9059 0.1265; neighbours 4 O at 1.73–1.86 Å
O ×4 at 0.0726 0.7596 0.3991; neighbours 1 Mo at 1.76 Å, 1 Zn at 2.07 Å, 1 Cu at 2.33 Å
O ×4 at 0.6499 0.9845 0.5966; neighbours 1 Mo at 1.76 Å, 1 Cu at 1.92 Å
O ×4 at 0.1815 0.4163 0.4789; neighbours 1 Mo at 1.86 Å, 1 Cu at 2.00 Å, 2 Zn at 2.07–2.31 Å
O ×4 at 0.0796 0.9075 0.6128; neighbours 1 Mo at 1.82 Å, 1 Cu at 1.96 Å, 1 Zn at 2.14 Å
O ×4 at 0.5625 0.0977 0.1659; neighbours 1 Mo at 1.73 Å, 1 Cu at 2.14 Å
O ×4 at 0.2628 0.1933 0.7571; neighbours 1 Mo at 1.75 Å, 1 Cu at 1.94 Å
O ×4 at 0.8752 0.4472 0.2969; neighbours 1 Mo at 1.76 Å, 1 Zn at 2.05 Å, 1 Cu at 2.41 Å
O ×4 at 0.4116 0.6923 0.5716; neighbours 1 Mo at 1.77 Å, 1 Zn at 2.02 Å, 1 Cu at 2.30 Å
Volume 168.6 Å³ per formula unit, formation energy -1.595 eV/atom

### CoZrF6
Space group R-3 (No. 148), 24 atoms in the conventional cell
Cell: a = 5.395 Å, c = 14.025 Å
Zr ×3 at 0.6667 0.3333 0.8333; neighbours 6 F at 2.01 Å
Co ×3 at 0.0000 0.0000 0.0000; neighbours 6 F at 2.02 Å
F ×18 at 0.4051 0.0011 0.7506; neighbours 1 Zr at 2.01 Å, 1 Co at 2.02 Å
Volume 117.8 Å³ per formula unit, formation energy -3.342 eV/atom
Same arrangement of atoms: FeSnF6, MgTiF6, MgPdF6, NiRhF6

### Nb2O5
Space group P-1 (No. 2), 56 atoms in the conventional cell
Cell: a = 3.819 Å, b = 14.376 Å, c = 15.096 Å, α = 104.96 °, β = 97.26 °, γ = 97.51 °
Nb ×2 at 0.1712 0.2468 0.0972; neighbours 6 O at 1.76–2.44 Å
Nb ×2 at 0.3034 0.5132 0.0958; neighbours 6 O at 1.77–2.27 Å
Nb ×2 at 0.9615 0.0236 0.8994; neighbours 6 O at 1.76–2.32 Å
Nb ×2 at 0.3885 0.3294 0.3710; neighbours 6 O at 1.80–2.22 Å
Nb ×2 at 0.5712 0.4105 0.6345; neighbours 6 O at 1.80–2.13 Å
Nb ×2 at 0.7893 0.9405 0.6278; neighbours 6 O at 1.79–2.25 Å
Nb ×2 at 0.5577 0.2160 0.9016; neighbours 6 O at 1.78–2.26 Å
Nb ×2 at 0.6105 0.8634 0.3657; neighbours 6 O at 1.78–2.27 Å
O ×2 at 0.6435 0.2325 0.0565; neighbours 3 Nb at 2.00–2.26 Å
O ×2 at 0.6300 0.3443 0.9173; neighbours 2 Nb at 1.78–2.09 Å
O ×2 at 0.2907 0.0838 0.5015; neighbours 2 Nb at 1.87–1.92 Å
O ×2 at 0.1241 0.8979 0.3568; neighbours 3 Nb at 1.98–2.25 Å
O ×2 at 0.4867 0.0613 0.9126; neighbours 3 Nb at 1.98–2.26 Å
O ×2 at 0.3829 0.5592 0.2185; neighbours 2 Nb at 1.77–2.13 Å
O ×2 at 0.5264 0.8328 0.2218; neighbours 2 Nb at 1.78–2.08 Å
O ×2 at 0.0563 0.1864 0.9280; neighbours 4 Nb at 2.02–2.44 Å
O ×2 at 0.1175 0.0173 0.2229; neighbours 2 Nb at 1.76–2.15 Å
O ×2 at 0.7550 0.7349 0.7819; neighbours 2 Nb at 1.76–2.22 Å
O ×2 at 0.7686 0.6247 0.9139; neighbours 2 Nb at 1.88–1.93 Å
O ×2 at 0.4563 0.2626 0.6380; neighbours 2 Nb at 1.78–2.13 Å
O ×2 at 0.0736 0.0899 0.0594; neighbours 3 Nb at 1.89–2.32 Å
O ×2 at 0.6071 0.5454 0.6495; neighbours 2 Nb at 1.88–1.90 Å
O ×2 at 0.0358 0.3988 0.6451; neighbours 2 Nb at 1.80–2.06 Å
O ×2 at 0.3128 0.9793 0.6405; neighbours 3 Nb at 1.98–2.27 Å
O ×2 at 0.2671 0.1837 0.3672; neighbours 2 Nb at 1.79–2.07 Å
O ×2 at 0.8376 0.3144 0.3534; neighbours 2 Nb at 1.80–2.06 Å
O ×2 at 0.2111 0.4849 0.9386; neighbours 3 Nb at 1.97–2.27 Å
O ×2 at 0.4468 0.3691 0.5009; neighbours 2 Nb at 1.87–1.93 Å
Volume 97.8 Å³ per formula unit, formation energy -2.823 eV/atom

### Tb2PtCu
Space group Pmc2_1 (No. 26), 8 atoms in the conventional cell
Cell: a = 4.442 Å, b = 5.514 Å, c = 7.068 Å
Tb ×2 at 0.5000 0.1187 0.6806; neighbours 3 Pt at 2.91–2.94 Å, 4 Cu at 2.98–2.99 Å, 10 Tb at 3.62–4.44 Å
Tb ×2 at 0.0000 0.3940 0.3171; neighbours 3 Cu at 2.93–2.96 Å, 4 Pt at 2.97 Å, 10 Tb at 3.62–4.44 Å
Cu ×2 at 0.0000 0.8905 0.4643; neighbours 2 Pt at 2.73 Å, 7 Tb at 2.93–2.99 Å
Pt ×2 at 0.5000 0.6185 0.5380; neighbours 2 Cu at 2.73 Å, 7 Tb at 2.91–2.98 Å
Volume 86.6 Å³ per formula unit, formation energy -0.747 eV/atom

### K2MgLa2Ti3O10
Space group I-4m2 (No. 119), 36 atoms in the conventional cell
Cell: a = 3.918 Å, c = 28.680 Å
K ×4 at 0.5000 0.0000 0.5601; neighbours 9 O at 2.56–2.85 Å
La ×4 at 0.5000 0.0000 0.6800; neighbours 12 O at 2.59–2.81 Å
Mg ×2 at 0.5000 0.5000 0.5000; neighbours 4 O at 2.22 Å
Ti ×4 at 0.5000 0.0000 0.3876; neighbours 6 O at 1.96–2.19 Å
Ti ×2 at 0.5000 0.0000 0.2500; neighbours 6 O at 1.93–1.96 Å
O ×4 at 0.0000 0.5000 0.5361; neighbours 1 Ti at 2.19 Å, 2 Mg at 2.22 Å, 5 K at 2.76–2.85 Å
O ×4 at 0.5000 0.5000 0.6177; neighbours 2 Ti at 1.96 Å, 2 K at 2.56 Å, 2 La at 2.65 Å
O ×4 at 0.0000 0.0000 0.6210; neighbours 2 Ti at 1.97 Å, 2 La at 2.59 Å, 2 K at 2.62 Å
O ×4 at 0.0000 0.5000 0.6826; neighbours 2 Ti at 1.93–2.01 Å, 4 La at 2.77 Å
O ×4 at 0.0000 0.0000 0.7499; neighbours 2 Ti at 1.96 Å, 4 La at 2.80 Å
Volume 220.1 Å³ per formula unit, formation energy -2.965 eV/atom

### CuInSeS
Space group I2_12_12_1 (No. 24), 16 atoms in the conventional cell
Cell: a = 5.621 Å, b = 5.638 Å, c = 11.343 Å
In ×4 at 0.5000 0.7500 0.8768; neighbours 2 S at 2.48 Å, 2 Se at 2.56 Å
Cu ×4 at 0.0000 0.2500 0.8891; neighbours 2 S at 2.31 Å, 2 Se at 2.45 Å
Se ×4 at 0.7817 0.5000 0.7500; neighbours 2 Cu at 2.45 Å, 2 In at 2.56 Å
S ×4 at 0.2500 0.4854 0.0000; neighbours 2 Cu at 2.31 Å, 2 In at 2.48 Å
Volume 89.9 Å³ per formula unit, formation energy -0.624 eV/atom

### KMgMnO2
Space group P1 (No. 1), 5 atoms in the conventional cell
Cell: a = 3.292 Å, b = 3.294 Å, c = 9.217 Å, α = 80.09 °, β = 89.80 °, γ = 60.06 °
K ×1 at 0.1293 0.2724 0.3892; neighbours 3 O at 2.67 Å
Mg ×1 at 0.9460 0.6549 0.7906; neighbours 3 O at 2.01 Å
Mn ×1 at 0.7034 0.1311 0.0880; neighbours 4 O at 2.04–2.09 Å
O ×1 at 0.3992 0.7373 0.1826; neighbours 3 Mn at 2.08 Å, 3 K at 2.67 Å
O ×1 at 0.6346 0.2757 0.8620; neighbours 3 Mg at 2.01 Å, 1 Mn at 2.04 Å
Volume 84.9 Å³ per formula unit, formation energy -1.780 eV/atom

### Zn4Cr5Te3O18
Space group C2/c (No. 15), 120 atoms in the conventional cell
Cell: a = 14.598 Å, b = 8.967 Å, c = 10.377 Å, β = 95.93 °
Zn ×8 at 0.7053 0.6395 0.9338; neighbours 4 O at 1.93–2.01 Å
Zn ×8 at 0.0324 0.3506 0.0337; neighbours 4 O at 1.92–2.04 Å
Cr ×8 at 0.1542 0.1647 0.2711; neighbours 6 O at 1.96–2.08 Å
Cr ×8 at 0.8357 0.3090 0.9583; neighbours 6 O at 1.98–2.05 Å
Cr ×4 at 0.0000 0.8297 0.2500; neighbours 6 O at 1.97–2.01 Å
Te ×8 at 0.1540 0.5128 0.2944; neighbours 5 O at 1.92–2.25 Å
Te ×4 at 0.5000 0.5000 0.0000; neighbours 6 O at 2.07 Å
O ×8 at 0.2765 0.6889 0.3792; neighbours 1 Cr at 1.96 Å, 2 Zn at 1.97 Å
O ×8 at 0.0878 0.1592 0.4366; neighbours 2 Cr at 2.00–2.06 Å, 1 Te at 2.07 Å
O ×8 at 0.0823 0.3263 0.6839; neighbours 2 Cr at 2.00 Å, 1 Te at 2.06 Å
O ×8 at 0.4259 0.5046 0.8190; neighbours 2 Cr at 2.01–2.08 Å, 1 Te at 2.07 Å
O ×8 at 0.0832 0.5344 0.9576; neighbours 1 Cr at 1.98 Å, 2 Zn at 1.99–2.00 Å, 1 Te at 2.12 Å
O ×8 at 0.0692 0.8238 0.4231; neighbours 1 Cr at 1.97 Å, 2 Zn at 2.01–2.04 Å, 1 Te at 2.08 Å
O ×8 at 0.7554 0.4657 0.8572; neighbours 1 Zn at 1.93 Å, 2 Cr at 2.02–2.05 Å, 1 Te at 2.16 Å
O ×8 at 0.0886 0.3478 0.2095; neighbours 1 Zn at 1.92 Å, 1 Te at 1.92 Å, 1 Cr at 1.97 Å
O ×8 at 0.2302 0.3127 0.3827; neighbours 3 Cr at 1.98–2.02 Å, 1 Te at 2.25 Å
Volume 337.8 Å³ per formula unit, formation energy -1.707 eV/atom